## Relaxed crystal structures (computed, ±0.05 eV/atom)

### Pm3Zn
Space group P6_3/mmc (No. 194), 8 atoms in the conventional cell
Cell: a = 6.833 Å, c = 5.309 Å
Pm ×6 at 0.3513 0.1757 0.7500
Zn ×2 at 0.6667 0.3333 0.2500
Volume 107.4 Å³ per formula unit, formation energy -0.089 eV/atom
Same arrangement of atoms: EuTh3, Tm3Ga

### PmZn3
Space group P6_3/mmc (No. 194), 8 atoms in the conventional cell
Cell: a = 6.375 Å, c = 4.435 Å
Pm ×2 at 0.3333 0.6667 0.7500
Zn ×6 at 0.1463 0.2927 0.2500
Volume 78.0 Å³ per formula unit, formation energy -0.313 eV/atom
Same arrangement of atoms: GdGa3